Crystal structures of ZrMo2O8 (calculated, from a machine-learned potential, ±1.7 kcal/mol)

1) P-31c, 171.9 Å³ per formula unit, relative energy 10.1 kcal/mol; a = 10.142 Å, c = 11.582 Å
   Zr: 6 O at 2.07 Å
   Mo: 4 O at 1.70–1.79 Å
   O: 1 Mo at 1.70–1.79 Å, 0 to 1 Zr at 2.07 Å
2) Pmn2_1, 197.0 Å³ per formula unit, relative energy 12.5 kcal/mol; a = 5.888 Å, b = 7.302 Å, c = 9.162 Å
   Zr: 6 O at 2.04–2.11 Å
   Mo: 4 to 5 O at 1.69–2.54 Å
   O: 1 to 2 Mo at 1.69–2.54 Å, 0 to 1 Zr at 2.04–2.11 Å
3) C2/c, 141.8 Å³ per formula unit, relative energy 0.0 kcal/mol; a = 11.415 Å, b = 7.902 Å, c = 7.434 Å, β = 122.2 °
   Zr: 8 O at 2.11–2.29 Å
   Mo: 5 O at 1.68–2.04 Å
   O: 1 to 2 Mo at 1.68–2.04 Å, 0 to 2 Zr at 2.11–2.29 Å

Crystal structures of ZrMoWO8 (±7 meV/atom)

A) P3m1, 176.5 Å³ per formula unit, relative energy 10 meV/atom; a = 5.889 Å, c = 5.877 Å
   Zr: 6 O at 2.07 Å
   Mo: 4 O at 1.70–1.78 Å
   W: 4 O at 1.72–1.79 Å
   O: 0 to 1 Mo at 1.70–1.78 Å, 0 to 1 W at 1.72–1.79 Å, 0 to 1 Zr at 2.07 Å
B) R3, 162.4 Å³ per formula unit, relative energy 0 meV/atom; a = 9.825 Å, c = 17.477 Å
   Zr: 6 O at 2.06–2.09 Å
   Mo: 5 O at 1.73–2.35 Å
   W: 5 O at 1.74–2.33 Å
   O: 0 to 1 W at 1.74–2.33 Å, 0 to 1 Mo at 1.73–2.35 Å, 0 to 1 Zr at 2.06–2.09 Å

Crystal structures of ZrN2 (±1.9 kJ/mol)

a) Pmmn, 33.0 Å³ per formula unit, relative energy 0.0 kJ/mol; a = 3.740 Å, b = 4.289 Å, c = 4.112 Å; origin choice 2
   Zr (0.250, 0.750, 0.251): 8 N at 2.14–2.45 Å
   N (0.250, 0.250, 0.001): 1 N at 1.49 Å, 4 Zr at 2.14–2.38 Å
   N (0.250, 0.250, 0.364): 1 N at 1.49 Å, 4 Zr at 2.19–2.45 Å
b) Immm, 32.7 Å³ per formula unit, relative energy 16.0 kJ/mol; a = 3.664 Å, b = 4.140 Å, c = 4.311 Å
   Zr (0.500, 0.500, 0.500): 8 N at 2.26–2.28 Å
   N (0.000, 0.818, 0.500): 1 N at 1.51 Å, 4 Zr at 2.26–2.28 Å

Crystal structures of ZrNBr (±0.5 kcal/mol)

a) Pmmn, 63.7 Å³ per formula unit, energy above the lowest 2.9 kcal/mol; a = 3.591 Å, b = 4.106 Å, c = 8.644 Å; origin choice 2
   Zr (0.750, 0.250, 0.102): 4 N at 2.14 Å, 2 Br at 2.74 Å
   Br (0.750, 0.750, 0.659): 2 Zr at 2.74 Å
   N (0.750, 0.750, 0.033): 4 Zr at 2.14 Å

b) P-3m1, 60.2 Å³ per formula unit, energy above the lowest 21.6 kcal/mol; a = 3.458 Å, c = 11.632 Å
   Zr (0.000, 0.000, 0.812): 3 N at 2.08 Å, 3 Br at 2.82 Å
   Br (0.667, 0.333, 0.360): 3 Zr at 2.82 Å
   N (0.667, 0.333, 0.863): 3 Zr at 2.08 Å

c) R-3m, 55.3 Å³ per formula unit, energy above the lowest 0.0 kcal/mol; a = 3.628 Å, c = 29.126 Å
   Zr (0.333, 0.667, 0.789): 4 N at 2.14–2.16 Å, 3 Br at 2.87 Å
   Br (0.667, 0.333, 0.722): 3 Zr at 2.87 Å
   N (0.333, 0.667, 0.863): 4 Zr at 2.14–2.16 Å